Crystal structures (calculated, from a machine-learned potential, ±1.2 kcal/mol per atom)

Li2Mg
Space group Cmcm (No. 63), 12 atoms in the conventional cell
Cell: a = 3.127 Å, b = 15.983 Å, c = 5.048 Å
Li ×4 at 0.5000 0.0565 0.2500
Li ×4 at 0.5000 0.3911 0.2500
Mg ×4 at 0.0000 0.2218 0.2500
Volume 63.1 Å³ per formula unit, formation energy -1 kcal/mol

---

Be2H3BO5
Space group Cc (No. 9), 44 atoms in the conventional cell
Cell: a = 7.672 Å, b = 4.408 Å, c = 10.621 Å, β = 92.38 °
Be ×4 at 0.1699 0.5024 0.8049
Be ×4 at 0.3304 0.9983 0.7026
B ×4 at 0.0006 0.0000 0.7507
H ×4 at 0.0670 0.5112 0.9904
H ×4 at 0.2659 0.7995 0.5091
H ×4 at 0.2662 0.1734 0.5065
O ×4 at 0.1814 0.5138 0.9553
O ×4 at 0.1552 0.1544 0.7518
O ×4 at 0.0002 0.6903 0.7479
O ×4 at 0.3464 0.6546 0.7518
O ×4 at 0.3211 0.9875 0.5466
Volume 89.7 Å³ per formula unit, formation energy -572 kcal/mol

---

NdN3O15
Space group P-1 (No. 2), 38 atoms in the conventional cell
Cell: a = 7.196 Å, b = 8.621 Å, c = 9.413 Å, α = 97.90 °, β = 93.92 °, γ = 101.49 °
Nd ×2 at 0.2160 0.8731 0.5156
N ×2 at 0.8940 0.8346 0.6929
N ×2 at 0.7266 0.4415 0.4763
N ×2 at 0.4226 0.1670 0.7142
O ×2 at 0.7185 0.5770 0.4625
O ×2 at 0.5058 0.3729 0.0979
O ×2 at 0.6197 0.3199 0.3976
O ×2 at 0.9742 0.6825 0.0308
O ×2 at 0.6767 0.4073 0.0983
O ×2 at 0.5139 0.2885 0.7829
O ×2 at 0.7651 0.8300 0.7662
O ×2 at 0.8964 0.9062 0.5777
O ×2 at 0.8938 0.1814 0.7671
O ×2 at 0.4286 0.9834 0.9586
O ×2 at 0.9626 0.2245 0.2855
O ×2 at 0.9777 0.3178 0.8395
O ×2 at 0.8442 0.4100 0.5711
O ×2 at 0.2493 0.1119 0.7204
O ×2 at 0.4983 0.9229 0.3776
Volume 282.0 Å³ per formula unit, formation energy -259 kcal/mol

---

Crystal structures (±5 kJ/mol per atom)

### ZnCuO2
Space group P-1 (No. 2), 16 atoms in the conventional cell
Cell: a = 3.055 Å, b = 7.663 Å, c = 7.729 Å, α = 105.89 °, β = 100.04 °, γ = 101.30 °
Zn ×2; neighbours 4 O at 1.92–2.26 Å
Zn ×2; neighbours 5 O at 2.03–2.10 Å
Cu ×2; neighbours 6 O at 1.99–2.44 Å
Cu ×2; neighbours 4 O at 1.93–2.02 Å
O ×2; neighbours 1 Zn at 1.92 Å, 3 Cu at 1.99–2.02 Å
O ×2; neighbours 4 Cu at 1.94–2.41 Å, 1 Zn at 2.04 Å
O ×2; neighbours 4 Zn at 1.92–2.10 Å, 1 Cu at 2.44 Å
O ×2; neighbours 2 Cu at 1.93–1.98 Å, 3 Zn at 2.03–2.26 Å
Volume 41.4 Å³ per formula unit, formation energy −465 kJ/mol

### Ce2Fe17N3
Space group R-3m (No. 166), 66 atoms in the conventional cell
Cell: a = 8.693 Å, c = 12.591 Å
Ce ×6; neighbours 3 N at 2.51 Å, 16 Fe at 3.12–3.35 Å
Fe ×6; neighbours 13 Fe at 2.39–2.72 Å, 1 Ce at 3.12 Å
Fe ×9; neighbours 10 Fe at 2.46–2.67 Å, 2 Ce at 3.35 Å
Fe ×18; neighbours 1 N at 1.90 Å, 10 Fe at 2.45–2.72 Å, 2 Ce at 3.15 Å
Fe ×18; neighbours 1 N at 1.93 Å, 9 Fe at 2.48–2.71 Å, 2 Ce at 3.15–3.19 Å
N ×9; neighbours 4 Fe at 1.90–1.93 Å, 2 Ce at 2.51 Å
Volume 274.7 Å³ per formula unit, formation energy −455 kJ/mol